Crystal structures (calculated, ±0.05 eV/atom)

C3H9BO3
Space group P6_3/m (No. 176), 32 atoms in the conventional cell
Cell: a = 6.895 Å, c = 6.411 Å
B ×2 at 0.0000 0.0000 0.7500; neighbours 3 O at 1.36 Å
H ×12 at 0.2767 0.8550 0.8890; neighbours 1 C at 1.09 Å
H ×6 at 0.0686 0.5610 0.2500; neighbours 1 C at 1.09 Å
C ×6 at 0.0399 0.3666 0.7500; neighbours 3 H at 1.09 Å, 1 O at 1.43 Å
O ×6 at 0.2276 0.0986 0.7500; neighbours 1 B at 1.36 Å, 1 C at 1.43 Å
Volume 132.0 Å³ per formula unit, formation energy -0.702 eV/atom

---

CH7B3O
Space group P-1 (No. 2), 24 atoms in the conventional cell
Cell: a = 5.537 Å, b = 5.555 Å, c = 8.081 Å, α = 74.99 °, β = 75.35 °, γ = 77.53 °
B ×2 at 0.3312 0.2582 0.3605; neighbours 2 H at 1.20 Å, 1 C at 1.56 Å, 2 B at 1.84 Å
B ×2 at 0.0860 0.3831 0.2291; neighbours 3 H at 1.19–1.31 Å, 2 B at 1.74–1.84 Å
B ×2 at 0.2836 0.5852 0.2333; neighbours 3 H at 1.19–1.31 Å, 2 B at 1.74–1.84 Å
H ×2 at 0.1975 0.1076 0.4475; neighbours 1 B at 1.20 Å
H ×2 at 0.4234 0.3354 0.4520; neighbours 1 B at 1.20 Å
H ×2 at 0.1316 0.2536 0.1242; neighbours 1 B at 1.20 Å
H ×2 at 0.8787 0.4081 0.3178; neighbours 1 B at 1.19 Å
H ×2 at 0.1254 0.6056 0.1322; neighbours 2 B at 1.31 Å
H ×2 at 0.4799 0.6101 0.1316; neighbours 1 B at 1.20 Å
H ×2 at 0.1970 0.7335 0.3246; neighbours 1 B at 1.19 Å
C ×2 at 0.5541 0.1078 0.2485; neighbours 1 O at 1.12 Å, 1 B at 1.56 Å
O ×2 at 0.2860 0.9990 0.8337; neighbours 1 C at 1.12 Å
Volume 114.6 Å³ per formula unit, formation energy -0.138 eV/atom

---

CH8B5O6
Space group Cc (No. 9), 160 atoms in the conventional cell
Cell: a = 15.836 Å, b = 8.071 Å, c = 11.721 Å, β = 118.72 °
B ×4 at 0.7427 0.9512 0.9582; neighbours 1 O at 1.41 Å, 1 C at 1.70 Å, 4 B at 1.77–1.83 Å
B ×4 at 0.7527 0.4497 0.5514; neighbours 1 O at 1.39 Å, 1 C at 1.70 Å, 4 B at 1.76–1.83 Å
B ×4 at 0.1575 0.3699 0.0047; neighbours 1 O at 1.39 Å, 1 C at 1.72 Å, 4 B at 1.76–1.80 Å
B ×4 at 0.3376 0.8698 0.5039; neighbours 1 O at 1.39 Å, 1 C at 1.73 Å, 4 B at 1.77–1.81 Å
B ×4 at 0.2183 0.2105 0.1228; neighbours 1 O at 1.39 Å, 1 C at 1.70 Å, 4 B at 1.76–1.81 Å
B ×4 at 0.2769 0.7087 0.3850; neighbours 1 O at 1.38 Å, 1 C at 1.72 Å, 4 B at 1.77–1.82 Å
B ×4 at 0.3412 0.1938 0.1534; neighbours 1 O at 1.40 Å, 1 C at 1.71 Å, 4 B at 1.77–1.81 Å
B ×4 at 0.6536 0.1925 0.3559; neighbours 1 O at 1.40 Å, 1 C at 1.71 Å, 4 B at 1.77–1.82 Å
B ×4 at 0.3569 0.3422 0.0496; neighbours 1 O at 1.39 Å, 1 C at 1.72 Å, 4 B at 1.77–1.83 Å
B ×4 at 0.6379 0.3405 0.4588; neighbours 1 O at 1.39 Å, 1 C at 1.71 Å, 4 B at 1.76–1.83 Å
H ×4 at 0.6740 0.1652 0.9118; neighbours 1 O at 0.99 Å
H ×4 at 0.2713 0.1949 0.5376; neighbours 1 O at 0.97 Å
H ×4 at 0.5674 0.0589 0.9694; neighbours 1 O at 0.98 Å
H ×4 at 0.4247 0.0670 0.5359; neighbours 1 O at 0.98 Å
H ×4 at 0.2239 0.2684 0.2925; neighbours 1 O at 0.97 Å
H ×4 at 0.2808 0.7717 0.2217; neighbours 1 O at 0.97 Å
H ×4 at 0.4008 0.0967 0.3337; neighbours 1 O at 0.97 Å
H ×4 at 0.0991 0.6023 0.1745; neighbours 1 O at 0.97 Å
H ×4 at 0.4981 0.3493 0.1396; neighbours 1 O at 0.98 Å
H ×4 at 0.4969 0.3589 0.3699; neighbours 1 O at 0.97 Å
H ×4 at 0.3006 0.4697 0.1870; neighbours 1 C at 1.09 Å
H ×4 at 0.1937 0.9682 0.3216; neighbours 1 C at 1.09 Å
H ×4 at 0.5227 0.2294 0.7823; neighbours 1 O at 0.98 Å
H ×4 at 0.5436 0.2382 0.6198; neighbours 1 O at 0.97 Å
H ×4 at 0.5568 0.3421 0.9034; neighbours 1 O at 0.98 Å
H ×4 at 0.4640 0.3630 0.5994; neighbours 1 O at 0.98 Å
C ×4 at 0.2795 0.3765 0.1110; neighbours 1 H at 1.09 Å, 5 B at 1.70–1.72 Å
C ×4 at 0.2153 0.8760 0.3984; neighbours 1 H at 1.09 Å, 5 B at 1.70–1.73 Å
O ×4 at 0.7384 0.1224 0.9317; neighbours 1 H at 0.99 Å, 1 B at 1.41 Å
O ×4 at 0.7520 0.6160 0.5832; neighbours 1 H at 0.97 Å, 1 B at 1.39 Å
O ×4 at 0.0970 0.4683 0.0316; neighbours 1 H at 0.98 Å, 1 B at 1.39 Å
O ×4 at 0.3959 0.9732 0.4770; neighbours 1 H at 0.98 Å, 1 B at 1.39 Å
O ×4 at 0.1938 0.1894 0.2212; neighbours 1 H at 0.97 Å, 1 B at 1.39 Å
O ×4 at 0.2958 0.6806 0.2831; neighbours 1 H at 0.97 Å, 1 B at 1.38 Å
O ×4 at 0.4146 0.1746 0.2815; neighbours 1 H at 0.97 Å, 1 B at 1.40 Å
O ×4 at 0.5808 0.1700 0.2277; neighbours 1 H at 0.97 Å, 1 B at 1.40 Å
O ×4 at 0.4443 0.4259 0.0966; neighbours 1 H at 0.98 Å, 1 B at 1.39 Å
O ×4 at 0.5527 0.4297 0.4180; neighbours 1 H at 0.97 Å, 1 B at 1.39 Å
O ×4 at 0.5621 0.2296 0.8771; neighbours 2 H at 0.98 Å
O ×4 at 0.4816 0.2458 0.6168; neighbours 2 H at 0.97 Å
Volume 164.2 Å³ per formula unit, formation energy -1.064 eV/atom

---

Crystal structure (±0.05 eV per atom)

RbBSi2C9PH27
Space group P2_1/c (No. 14), 328 atoms in the conventional cell
Cell: a = 15.885 Å, b = 13.414 Å, c = 18.015 Å, β = 121.52 °
Rb: neighbours 4 to 7 H at 2.77–3.05 Å, 3 to 4 C at 3.10–3.54 Å, 1 to 3 B at 3.04–3.39 Å
Si: neighbours 4 C at 1.83–1.90 Å
B: neighbours 3 H at 1.21 Å, 1 P at 1.93 Å, 2 Rb at 3.04–3.39 Å
P: neighbours 3 C at 1.73–1.83 Å, 1 B at 1.93 Å
H: neighbours 0 to 1 C at 1.09 Å, 0 to 2 Rb at 2.77–3.05 Å, 0 to 1 B at 1.21 Å
C: neighbours 0 to 1 P at 1.73–1.83 Å, 0 to 2 Si at 1.83–1.90 Å, 0 to 2 Rb at 3.10–3.54 Å, 0 to 3 H at 1.09 Å
Volume 409.0 Å³ per formula unit, formation energy -9.25 eV per formula unit